BN with nitrides of the alkaline earth metals (calculated, from a machine-learned potential, ±20 kJ/mol)

{"element": "Mg", "reaction": "Mg3N2 + BN -> Mg3BN3", "reaction energy per formula unit formed (kJ/mol)": "19", "change in volume (%)": "18.7"}
{"element": "Ca", "reaction": "Ca3N2 + BN -> Ca3BN3", "reaction energy per formula unit formed (kJ/mol)": "-121", "change in volume (%)": "-2.5"}
{"element": "Sr", "reaction": "Sr3N2 + BN -> Sr3BN3", "reaction energy per formula unit formed (kJ/mol)": "-63", "change in volume (%)": "-6.6"}